Relaxed crystal structures (calculated, ±0.03 eV/atom)

LiVPO4
Space group P2_1/c (No. 14), 56 atoms in the conventional cell
Cell: a = 5.538 Å, b = 11.230 Å, c = 9.646 Å, β = 93.10 °
Li ×4 at 0.9794 0.8761 0.0646
Li ×4 at 0.5037 0.3438 0.3275
V ×4 at 0.8332 0.1075 0.2728
V ×4 at 0.6679 0.6259 0.0160
P ×4 at 0.8897 0.3666 0.1050
P ×4 at 0.6277 0.6079 0.3556
O ×4 at 0.9544 0.1976 0.4692
O ×4 at 0.8783 0.9372 0.3543
O ×4 at 0.8338 0.2866 0.2251
O ×4 at 0.8856 0.5544 0.3649
O ×4 at 0.6683 0.4455 0.0727
O ×4 at 0.5796 0.6771 0.2172
O ×4 at 0.6058 0.6925 0.4794
O ×4 at 0.5699 0.0130 0.1449
Volume 74.9 Å³ per formula unit, formation energy -2.483 eV/atom

LiVP4O12
Space group Pbcn (No. 60), 72 atoms in the conventional cell
Cell: a = 12.567 Å, b = 8.235 Å, c = 9.181 Å
Li ×4 at 0.5000 0.0017 0.7500
V ×4 at 0.5000 0.3672 0.7500
P ×8 at 0.6375 0.8244 0.4967
P ×8 at 0.8485 0.9675 0.4919
O ×8 at 0.2411 0.4035 0.0751
O ×8 at 0.3205 0.3523 0.4629
O ×8 at 0.3962 0.0894 0.3722
O ×8 at 0.0617 0.6885 0.6295
O ×8 at 0.6287 0.3730 0.6266
O ×8 at 0.0692 0.9650 0.1248
Volume 237.5 Å³ per formula unit, formation energy -2.518 eV/atom

Li3VP2O8
Space group C2/m (No. 12), 28 atoms in the conventional cell
Cell: a = 8.045 Å, b = 5.380 Å, c = 6.134 Å, β = 90.35 °
Li ×4 at 0.3261 0.5000 0.7724
Li ×2 at 0.0000 0.5000 0.0000
V ×2 at 0.0000 0.5000 0.5000
P ×4 at 0.3512 0.5000 0.2611
O ×4 at 0.7583 0.5000 0.5327
O ×4 at 0.7547 0.5000 0.9400
O ×8 at 0.9683 0.7700 0.2684
Volume 132.7 Å³ per formula unit, formation energy -2.647 eV/atom

Li4V3P8O29
Space group P1 (No. 1), 88 atoms in the conventional cell
Cell: a = 9.546 Å, b = 9.554 Å, c = 14.130 Å, α = 87.08 °, β = 87.97 °, γ = 60.29 °
Li: neighbours 3 to 5 O at 1.79–2.25 Å
V: neighbours 6 O at 1.72–2.02 Å
P: neighbours 4 O at 1.46–1.63 Å
O: neighbours 1 to 2 P at 1.46–1.63 Å, 0 to 2 Li at 1.79–2.25 Å, 0 to 1 V at 1.72–2.02 Å
Volume 558.9 Å³ per formula unit, formation energy -2.418 eV/atom

LiV2P2O8
Space group P2_1 (No. 4), 26 atoms in the conventional cell
Cell: a = 4.796 Å, b = 8.887 Å, c = 6.328 Å, β = 90.16 °
Li ×2 at 0.7718 0.3333 0.5019
V ×2 at 0.7501 0.0007 0.7578
V ×2 at 0.7506 0.9996 0.2430
P ×2 at 0.2733 0.1764 0.4941
P ×2 at 0.7622 0.3223 0.9961
O ×2 at 0.4219 0.1175 0.6902
O ×2 at 0.4014 0.1225 0.2941
O ×2 at 0.9598 0.1289 0.5087
O ×2 at 0.7987 0.1489 0.9951
O ×2 at 0.3119 0.3527 0.4961
O ×2 at 0.4574 0.3786 0.0112
O ×2 at 0.9137 0.3795 0.1963
O ×2 at 0.8897 0.3765 0.7917
Volume 134.9 Å³ per formula unit, formation energy -2.553 eV/atom

Li7V16P24O96
Space group P1 (No. 1), 143 atoms in the conventional cell
Cell: a = 8.310 Å, b = 8.507 Å, c = 23.138 Å, α = 89.76 °, β = 88.70 °, γ = 89.96 °
Li: neighbours 4 O at 1.92–1.98 Å
V: neighbours 6 O at 1.77–2.02 Å
P: neighbours 4 O at 1.50–1.58 Å
O: neighbours 1 P at 1.50–1.58 Å, 1 V at 1.77–2.02 Å, 0 to 1 Li at 1.92–1.98 Å
Volume 1635.4 Å³ per formula unit, formation energy -2.492 eV/atom

LiVP3O9
Space group Pbcm (No. 57), 56 atoms in the conventional cell
Cell: a = 5.095 Å, b = 12.098 Å, c = 13.035 Å
Li ×4 at 0.5146 0.4927 0.2500
V ×4 at 0.5000 0.5000 0.0000
P ×4 at 0.7578 0.2500 0.0000
P ×8 at 0.9949 0.5902 0.6386
O ×8 at 0.6127 0.1587 0.0495
O ×8 at 0.7141 0.9439 0.1345
O ×8 at 0.8005 0.4936 0.1138
O ×4 at 0.9421 0.3639 0.2500
O ×8 at 0.9699 0.2993 0.0779
Volume 200.9 Å³ per formula unit, formation energy -2.456 eV/atom

LiVPO5
Space group P2_1 (No. 4), 64 atoms in the conventional cell
Cell: a = 8.561 Å, b = 10.182 Å, c = 9.028 Å, β = 90.13 °
Li ×2 at 0.1837 0.0483 0.2648
Li ×2 at 0.9454 0.8775 0.6679
Li ×2 at 0.6789 0.9544 0.0288
Li ×2 at 0.4486 0.6246 0.3517
V ×2 at 0.1087 0.3797 0.6601
V ×2 at 0.0975 0.0869 0.8452
V ×2 at 0.5992 0.0966 0.3365
V ×2 at 0.5998 0.3841 0.1447
P ×2 at 0.0974 0.8435 0.0449
P ×2 at 0.0890 0.6383 0.4682
P ×2 at 0.6093 0.6453 0.9480
P ×2 at 0.5894 0.8644 0.5494
O ×2 at 0.2497 0.0100 0.7701
O ×2 at 0.2725 0.5030 0.7561
O ×2 at 0.2325 0.3686 0.4765
O ×2 at 0.2161 0.1272 0.0277
O ×2 at 0.1762 0.2542 0.7531
O ×2 at 0.0560 0.9117 0.1920
O ×2 at 0.0518 0.5708 0.3194
O ×2 at 0.0573 0.6987 0.0498
O ×2 at 0.9921 0.4157 0.0824
O ×2 at 0.9633 0.2824 0.5279
O ×2 at 0.9907 0.0595 0.4084
O ×2 at 0.7332 0.1336 0.5120
O ×2 at 0.7264 0.3610 0.9723
O ×2 at 0.6658 0.2577 0.2381
O ×2 at 0.5869 0.6012 0.7855
O ×2 at 0.5626 0.9266 0.7029
O ×2 at 0.5696 0.7917 0.9679
O ×2 at 0.4938 0.0580 0.9528
O ×2 at 0.4656 0.2235 0.4688
O ×2 at 0.4974 0.4522 0.5622
Volume 98.4 Å³ per formula unit, formation energy -2.537 eV/atom

Relaxed crystal structure

Li6V3P8O29
Space group P1 (No. 1), 92 atoms in the conventional cell
Cell: a = 9.576 Å, b = 9.607 Å, c = 13.823 Å, α = 90.50 °, β = 90.75 °, γ = 119.82 °
Li: neighbours 3 to 4 O at 1.79–2.39 Å
V: neighbours 6 O at 1.79–2.06 Å
P: neighbours 4 O at 1.47–1.61 Å
O: neighbours 1 to 2 P at 1.47–1.61 Å, 0 to 2 Li at 1.79–2.39 Å, 0 to 1 V at 1.79–2.06 Å
Volume 551.5 Å³ per formula unit, formation energy -2.533 eV/atom